## Relaxed crystal structures (calculated, ±0.7 kcal/mol per atom)

Mg6CrFeO8
Space group P4/mmm (No. 123), 16 atoms in the conventional cell
Cell: a = 4.237 Å, c = 8.396 Å
Mg ×1 at 0.5000 0.5000 0.5000
Mg ×1 at 0.0000 0.0000 0.5000
Mg ×4 at 0.0000 0.5000 0.7492
Cr ×1 at 0.0000 0.0000 0.0000
Fe ×1 at 0.5000 0.5000 0.0000
O ×2 at 0.5000 0.5000 0.7442
O ×2 at 0.0000 0.0000 0.7497
O ×2 at 0.0000 0.5000 0.0000
O ×2 at 0.0000 0.5000 0.5000
Volume 150.7 Å³ per formula unit, formation energy -999 kcal/mol

---

MgCr3Fe2O8
Space group R3m (No. 160), 42 atoms in the conventional cell
Cell: a = 5.905 Å, c = 14.494 Å
Mg ×3 at 0.0000 0.0000 0.2495
Cr ×9 at 0.0009 0.5005 0.1251
Fe ×3 at 0.0000 0.0000 0.0005
Fe ×3 at 0.3333 0.6667 0.2913
O ×9 at 0.1806 0.8194 0.2034
O ×3 at 0.3333 0.6667 0.0528
O ×3 at 0.6667 0.3333 0.1962
O ×9 at 0.3637 0.1819 0.0468
Volume 145.9 Å³ per formula unit, formation energy -728 kcal/mol

---

MgCr2Fe4O10
Space group Amm2 (No. 38), 34 atoms in the conventional cell
Cell: a = 9.747 Å, b = 3.777 Å, c = 9.864 Å
Mg ×2 at 0.0000 0.0000 0.5097
Cr ×2 at 0.0000 0.5000 0.7056
Cr ×2 at 0.5000 0.0000 0.7978
Fe ×4 at 0.3225 0.5000 0.6216
Fe ×4 at 0.1945 0.0000 0.8544
O ×4 at 0.1415 0.5000 0.8469
O ×4 at 0.8711 0.5000 0.5528
O ×2 at 0.5000 0.5000 0.7359
O ×2 at 0.0000 0.0000 0.7239
O ×4 at 0.3687 0.0000 0.9408
O ×4 at 0.3177 0.0000 0.6872
Volume 181.6 Å³ per formula unit, formation energy -770 kcal/mol

---

MgCr2Fe4O10
Space group P1 (No. 1), 17 atoms in the conventional cell
Cell: a = 4.995 Å, b = 5.620 Å, c = 7.325 Å, α = 70.13 °, β = 89.92 °, γ = 63.65 °
Mg ×1 at 0.8159 0.3778 0.0954
Cr ×1 at 0.0145 0.9834 0.5159
Cr ×1 at 0.0401 0.9422 0.9916
Fe ×1 at 0.6222 0.7689 0.2397
Fe ×1 at 0.6492 0.7250 0.7118
Fe ×1 at 0.3783 0.2553 0.3189
Fe ×1 at 0.3827 0.2443 0.7890
O ×1 at 0.9662 0.3745 0.3491
O ×1 at 0.6877 0.3440 0.8555
O ×1 at 0.4245 0.8355 0.4534
O ×1 at 0.8215 0.0016 0.2554
O ×1 at 0.2532 0.1462 0.0563
O ×1 at 0.7696 0.7841 0.9646
O ×1 at 0.2159 0.9710 0.7554
O ×1 at 0.5993 0.1446 0.5722
O ×1 at 0.3916 0.5902 0.1593
O ×1 at 0.0510 0.6067 0.6574
Volume 170.5 Å³ per formula unit, formation energy -779 kcal/mol

---

MgCr2Fe3VP6O24
Space group P1 (No. 1), 37 atoms in the conventional cell
Cell: a = 8.477 Å, b = 8.508 Å, c = 8.602 Å, α = 91.94 °, β = 117.84 °, γ = 119.55 °
Mg ×1 at 0.7514 0.6255 0.3807
V ×1 at 0.7135 0.1428 0.8577
Cr ×1 at 0.9995 0.9969 0.9940
Cr ×1 at 0.0218 0.4930 0.5121
Fe ×1 at 0.5027 0.7515 0.2492
Fe ×1 at 0.2688 0.8619 0.1355
Fe ×1 at 0.3067 0.3461 0.6545
P ×1 at 0.5017 0.2457 0.0436
P ×1 at 0.2239 0.9458 0.4750
P ×1 at 0.7996 0.5340 0.7531
P ×1 at 0.2045 0.4428 0.2517
P ×1 at 0.8064 0.0553 0.5504
P ×1 at 0.5199 0.7473 0.9556
O ×1 at 0.1886 0.0898 0.5309
O ×1 at 0.5708 0.4801 0.6633
O ×1 at 0.4133 0.3257 0.8990
O ×1 at 0.3059 0.0834 0.0448
O ×1 at 0.6019 0.1594 0.9883
O ×1 at 0.6839 0.3908 0.2378
O ×1 at 0.1934 0.9453 0.2850
O ×1 at 0.0627 0.7436 0.4601
O ×1 at 0.1976 0.6115 0.1952
O ×1 at 0.8594 0.5439 0.6097
O ×1 at 0.0274 0.2521 0.0853
O ×1 at 0.5869 0.0068 0.3844
O ×1 at 0.4540 0.0011 0.6246
O ×1 at 0.9575 0.7317 0.9127
O ×1 at 0.1754 0.4287 0.4134
O ×1 at 0.8242 0.3844 0.8383
O ×1 at 0.9885 0.2461 0.5688
O ×1 at 0.8303 0.0742 0.7385
O ×1 at 0.3510 0.5852 0.7693
O ×1 at 0.3980 0.8060 0.0057
O ×1 at 0.6946 0.9133 0.9375
O ×1 at 0.6357 0.7007 0.1259
O ×1 at 0.4291 0.4998 0.3025
O ×1 at 0.8009 0.8783 0.4952
Volume 448.2 Å³ per formula unit, formation energy -1982 kcal/mol

---

MgCr2Fe3VP6O24
Space group P1 (No. 1), 37 atoms in the conventional cell
Cell: a = 8.491 Å, b = 8.496 Å, c = 8.601 Å, α = 118.04 °, β = 91.71 °, γ = 119.55 °
Mg ×1 at 0.8753 0.2512 0.1232
V ×1 at 0.1539 0.6921 0.8447
Cr ×1 at 0.0056 0.9793 0.9870
Cr ×1 at 0.5005 1.0000 0.5038
Fe ×1 at 0.6374 0.7337 0.3673
Fe ×1 at 0.7466 0.4974 0.2491
Fe ×1 at 0.3584 0.2868 0.6442
P ×1 at 0.9662 0.1975 0.7441
P ×1 at 0.5543 0.7762 0.0289
P ×1 at 0.2587 0.5032 0.4618
P ×1 at 0.7546 0.4773 0.5415
P ×1 at 0.4448 0.1882 0.9476
P ×1 at 0.0569 0.7888 0.2416
O ×1 at 0.4968 0.5489 0.8892
O ×1 at 0.3545 0.4233 0.5244
O ×1 at 0.1034 0.1627 0.6507
O ×1 at 0.9654 0.1576 0.9000
O ×1 at 0.0231 0.4316 0.8261
O ×1 at 0.7619 0.0433 0.5965
O ×1 at 0.7501 0.9386 0.0341
O ×1 at 0.5632 0.8237 0.2254
O ×1 at 0.8057 0.3682 0.3720
O ×1 at 0.4093 0.6958 0.4503
O ×1 at 0.9186 0.6445 0.7290
O ×1 at 0.6204 0.1943 0.0086
O ×1 at 0.3986 0.8063 0.9764
O ×1 at 0.1026 0.3179 0.2743
O ×1 at 0.5908 0.3027 0.5581
O ×1 at 0.1823 0.6052 0.6141
O ×1 at 0.4277 0.1622 0.7605
O ×1 at 0.2528 0.0027 0.9287
O ×1 at 0.2477 0.9634 0.4037
O ×1 at 0.9950 0.5624 0.1882
O ×1 at 0.0690 0.8128 0.0755
O ×1 at 0.8863 0.7964 0.2950
O ×1 at 0.7028 0.6072 0.4970
O ×1 at 0.4884 0.4049 0.1156
Volume 447.9 Å³ per formula unit, formation energy -1981 kcal/mol

---

MgCr2Fe3VP6O24
Space group P1 (No. 1), 37 atoms in the conventional cell
Cell: a = 8.333 Å, b = 8.401 Å, c = 8.569 Å, α = 92.61 °, β = 117.56 °, γ = 118.42 °
Mg ×1 at 0.8929 0.6333 0.1354
V ×1 at 0.7102 0.1349 0.8496
Cr ×1 at 0.0026 0.0056 0.9955
Cr ×1 at 0.0091 0.5057 0.5140
Fe ×1 at 0.7015 0.6425 0.3545
Fe ×1 at 0.3166 0.8703 0.1614
Fe ×1 at 0.2843 0.3527 0.6448
P ×1 at 0.4815 0.2383 0.0302
P ×1 at 0.2127 0.9480 0.4670
P ×1 at 0.7778 0.5398 0.7408
P ×1 at 0.1898 0.4556 0.2442
P ×1 at 0.7921 0.0565 0.5364
P ×1 at 0.5304 0.7492 0.9661
O ×1 at 0.1860 0.1052 0.5092
O ×1 at 0.5553 0.5025 0.6629
O ×1 at 0.3653 0.2998 0.8786
O ×1 at 0.3119 0.0857 0.0638
O ×1 at 0.5919 0.1606 0.9863
O ×1 at 0.6755 0.4148 0.2129
O ×1 at 0.1664 0.9211 0.2659
O ×1 at 0.0203 0.7400 0.4271
O ×1 at 0.1425 0.6059 0.1799
O ×1 at 0.8350 0.5671 0.5919
O ×1 at 0.0255 0.2604 0.0835
O ×1 at 0.5770 0.0294 0.3961
O ×1 at 0.4186 0.9719 0.6150
O ×1 at 0.9424 0.7274 0.9193
O ×1 at 0.1622 0.4412 0.4093
O ×1 at 0.7946 0.3825 0.8089
O ×1 at 0.9728 0.2545 0.5606
O ×1 at 0.8261 0.0633 0.7288
O ×1 at 0.3384 0.5911 0.7783
O ×1 at 0.4354 0.8135 0.0478
O ×1 at 0.6957 0.9108 0.9368
O ×1 at 0.6677 0.6871 0.1065
O ×1 at 0.4154 0.5157 0.2959
O ×1 at 0.8047 0.8941 0.4727
Volume 439.7 Å³ per formula unit, formation energy -2020 kcal/mol

---

Mg2CrFe3S8
Space group R-3m (No. 166), 42 atoms in the conventional cell
Cell: a = 7.041 Å, c = 17.101 Å
Mg ×6 at 0.6667 0.3333 0.4586
Cr ×3 at 0.0000 0.0000 0.5000
Fe ×9 at 0.8333 0.1667 0.6667
S ×18 at 0.8507 0.1493 0.4089
S ×6 at 0.0000 0.0000 0.7338
Volume 244.8 Å³ per formula unit, formation energy -257 kcal/mol